Crystal structure (calculated, ±1.2 kcal/mol per atom)

Zr4NbAl3
Space group C2/m (No. 12), 32 atoms in the conventional cell
Cell: a = 15.391 Å, b = 5.305 Å, c = 10.845 Å, β = 134.75 °
Zr ×4 at 0.7814 0.0000 0.8568; neighbours 6 Al at 2.86–3.08 Å, 2 Nb at 3.12 Å, 7 Zr at 3.14–3.66 Å
Zr ×4 at 0.5787 0.0000 0.8589; neighbours 6 Al at 2.85–3.10 Å, 7 Zr at 3.14–3.44 Å, 2 Nb at 3.53–3.55 Å
Zr ×4 at 0.5832 0.5000 0.3053; neighbours 6 Al at 2.82–3.05 Å, 3 Nb at 3.12–3.40 Å, 6 Zr at 3.19–3.66 Å
Zr ×4 at 0.5000 0.7499 0.5000; neighbours 8 Zr at 2.65–3.45 Å, 4 Al at 2.84–2.87 Å, 2 Nb at 3.50 Å
Nb ×4 at 0.2135 0.5000 0.2898; neighbours 6 Al at 2.80–3.12 Å, 9 Zr at 3.12–3.55 Å
Al ×4 at 0.5000 0.2478 0.0000; neighbours 2 Al at 2.63–2.68 Å, 2 Nb at 2.80 Å, 6 Zr at 2.85–2.90 Å
Al ×4 at 0.6657 0.5000 0.8260; neighbours 9 Zr at 2.84–3.10 Å, 1 Nb at 2.89 Å
Al ×4 at 0.3352 0.0000 0.5018; neighbours 7 Zr at 2.82–3.05 Å, 3 Nb at 2.84–3.12 Å
Volume 157.2 Å³ per formula unit, formation energy -64 kcal/mol


Crystal structures (±0.05 eV/atom)

ZrNbAl6
Space group P4/mmm (No. 123), 8 atoms in the conventional cell
Cell: a = 3.875 Å, c = 8.806 Å
Zr ×1 at 0.0000 0.0000 0.5000; neighbours 12 Al at 2.74–2.97 Å, 4 Zr at 3.87 Å
Nb ×1 at 0.5000 0.5000 0.0000; neighbours 12 Al at 2.74–2.89 Å, 4 Nb at 3.87 Å
Al ×1 at 0.0000 0.0000 0.0000; neighbours 4 Nb at 2.74 Å, 8 Al at 2.89 Å
Al ×1 at 0.5000 0.5000 0.5000; neighbours 4 Zr at 2.74 Å, 8 Al at 2.97 Å
Al ×4 at 0.5000 0.0000 0.2442; neighbours 8 Al at 2.74–2.97 Å, 2 Nb at 2.89 Å, 2 Zr at 2.97 Å
Volume 132.2 Å³ per formula unit, formation energy -0.465 eV/atom

NdAl3
Space group P6_3/mmc (No. 194), 8 atoms in the conventional cell
Cell: a = 6.430 Å, c = 4.593 Å
Nd ×2 at 0.3333 0.6667 0.2500; neighbours 12 Al at 3.12–3.23 Å, 8 Nd at 4.36–4.59 Å
Al ×6 at 0.8567 0.7135 0.2500; neighbours 6 Al at 2.76–2.80 Å, 4 Nd at 3.12–3.23 Å
Volume 82.2 Å³ per formula unit, formation energy -0.497 eV/atom

NdAl
Space group Pbcm (No. 57), 16 atoms in the conventional cell
Cell: a = 5.929 Å, b = 11.699 Å, c = 5.662 Å
Nd ×4 at 0.6631 0.5100 0.7500; neighbours 8 Al at 3.14–3.44 Å, 9 Nd at 3.29–4.90 Å
Nd ×4 at 0.9050 0.8336 0.7500; neighbours 8 Al at 3.13–3.54 Å, 9 Nd at 3.29–4.94 Å
Al ×4 at 0.4264 0.7500 0.5000; neighbours 4 Al at 2.74–2.83 Å, 8 Nd at 3.32–3.54 Å
Al ×4 at 0.1635 0.6001 0.7500; neighbours 2 Al at 2.74 Å, 8 Nd at 3.13–3.31 Å
Volume 49.1 Å³ per formula unit, formation energy -0.468 eV/atom

NdAl2
Space group Fd-3m (No. 227), 24 atoms in the conventional cell, origin choice 2
Cell: a = 7.968 Å
Nd ×8 at 0.1250 0.6250 0.6250; neighbours 12 Al at 3.30 Å, 4 Nd at 3.45 Å
Al ×16 at 0.7500 0.0000 0.2500; neighbours 6 Al at 2.82 Å, 6 Nd at 3.30 Å
Volume 63.2 Å³ per formula unit, formation energy -0.579 eV/atom